# Crystal structures (calculated, from a machine-learned potential, ±0.05 eV/atom)

### MgSi
Space group P1 (No. 1), 12 atoms in the conventional cell
Cell: a = 4.345 Å, b = 5.434 Å, c = 10.149 Å, α = 92.42 °, β = 91.52 °, γ = 111.29 °
Mg ×1; neighbours 5 Si at 2.77–2.97 Å, 6 Mg at 3.09–3.40 Å
Mg ×1; neighbours 5 Si at 2.79–2.97 Å, 6 Mg at 3.08–3.38 Å
Mg ×1; neighbours 5 Si at 2.73–3.06 Å, 5 Mg at 3.11–3.40 Å
Mg ×1; neighbours 8 Si at 2.79–3.14 Å, 4 Mg at 3.03–3.40 Å
Mg ×1; neighbours 5 Si at 2.68–2.87 Å, 7 Mg at 3.11–3.40 Å
Mg ×1; neighbours 5 Si at 2.69–2.80 Å, 6 Mg at 3.03–3.38 Å
Si ×1; neighbours 2 Si at 2.34–2.49 Å, 6 Mg at 2.76–3.12 Å
Si ×1; neighbours 3 Si at 2.34–2.50 Å, 4 Mg at 2.68–3.14 Å
Si ×1; neighbours 1 Si at 2.42 Å, 7 Mg at 2.69–2.97 Å
Si ×1; neighbours 1 Si at 2.42 Å, 7 Mg at 2.68–2.96 Å
Si ×1; neighbours 2 Si at 2.36–2.50 Å, 5 Mg at 2.73–3.06 Å
Si ×1; neighbours 3 Si at 2.36–2.49 Å, 4 Mg at 2.69–3.05 Å
Volume 37.1 Å³ per formula unit, formation energy 0.058 eV/atom

---

### Mg5Si9
Space group P1 (No. 1), 28 atoms in the conventional cell
Cell: a = 6.284 Å, b = 7.320 Å, c = 11.910 Å, α = 88.03 °, β = 76.39 °, γ = 70.23 °
Mg ×1; neighbours 8 Si at 2.76–3.08 Å, 4 Mg at 3.25–3.40 Å
Mg ×1; neighbours 6 Si at 2.71–2.97 Å, 6 Mg at 3.02–3.36 Å
Mg ×1; neighbours 5 Si at 2.68–2.87 Å, 5 Mg at 3.06–3.39 Å
Mg ×1; neighbours 6 Si at 2.71–3.03 Å, 4 Mg at 3.02–3.29 Å
Mg ×1; neighbours 6 Si at 2.67–3.05 Å, 5 Mg at 3.06–3.51 Å
Mg ×1; neighbours 6 Si at 2.71–2.88 Å, 6 Mg at 3.04–3.51 Å
Mg ×1; neighbours 8 Si at 2.73–3.10 Å, 1 Mg at 3.29 Å
Mg ×1; neighbours 8 Si at 2.74–3.13 Å, 2 Mg at 3.12–3.40 Å
Mg ×1; neighbours 8 Si at 2.81–3.07 Å, 1 Mg at 3.11 Å
Mg ×1; neighbours 7 Si at 2.77–3.12 Å, 2 Mg at 3.11 Å
Si ×1; neighbours 4 Si at 2.38–2.49 Å, 2 Mg at 2.91–2.99 Å
Si ×1; neighbours 4 Si at 2.39–2.46 Å, 2 Mg at 2.99–3.12 Å
Si ×1; neighbours 3 Si at 2.39–2.65 Å, 6 Mg at 2.78–3.03 Å
Si ×1; neighbours 4 Si at 2.37–2.48 Å, 2 Mg at 2.77–2.90 Å
Si ×1; neighbours 3 Si at 2.39–2.49 Å, 3 Mg at 2.84–2.97 Å
Si ×1; neighbours 2 Si at 2.45 Å, 3 Mg at 2.74–2.97 Å
Si ×1; neighbours 3 Si at 2.40–2.65 Å, 5 Mg at 2.78–3.10 Å
Si ×1; neighbours 3 Si at 2.41–2.49 Å, 5 Mg at 2.87–3.05 Å
Si ×1; neighbours 4 Si at 2.39–2.61 Å, 3 Mg at 2.71–3.04 Å
Si ×1; neighbours 3 Si at 2.45–2.49 Å, 4 Mg at 2.72–3.06 Å
Si ×1; neighbours 4 Si at 2.39–2.45 Å, 4 Mg at 2.87–3.13 Å
Si ×1; neighbours 3 Si at 2.38–2.44 Å, 3 Mg at 2.76–3.04 Å
Si ×1; neighbours 3 Si at 2.40–2.54 Å, 4 Mg at 2.76–2.90 Å
Si ×1; neighbours 3 Si at 2.37–2.42 Å, 3 Mg at 2.67–2.79 Å
Si ×1; neighbours 3 Si at 2.41–2.46 Å, 4 Mg at 2.84–3.05 Å
Si ×1; neighbours 3 Si at 2.39–2.61 Å, 4 Mg at 2.73–3.07 Å
Si ×1; neighbours 2 Si at 2.41–2.48 Å, 6 Mg at 2.71–2.96 Å
Si ×1; neighbours 2 Si at 2.39–2.48 Å, 5 Mg at 2.71–3.06 Å
Volume 250.2 Å³ per formula unit, formation energy 0.177 eV/atom

---

### MgSi2
Space group P6/mmm (No. 191), 3 atoms in the conventional cell
Cell: a = 4.488 Å, c = 2.727 Å
Mg ×1; neighbours 2 Mg at 2.73 Å, 12 Si at 2.93 Å
Si ×2; neighbours 3 Si at 2.59 Å, 6 Mg at 2.93 Å
Volume 47.6 Å³ per formula unit, formation energy 0.205 eV/atom

---

### Mg4Si7
Space group Pm (No. 6), 22 atoms in the conventional cell
Cell: a = 6.644 Å, b = 4.011 Å, c = 14.382 Å, β = 92.34 °
Mg ×1; neighbours 10 Si at 2.78–3.01 Å
Mg ×1; neighbours 4 Si at 2.63–2.86 Å, 8 Mg at 3.08–3.18 Å
Mg ×1; neighbours 7 Si at 2.76–3.11 Å, 5 Mg at 3.15–3.49 Å
Mg ×1; neighbours 8 Si at 2.78–3.11 Å, 6 Mg at 3.18–3.52 Å
Mg ×1; neighbours 10 Si at 2.86–2.96 Å, 2 Mg at 3.32 Å
Mg ×1; neighbours 11 Si at 2.78–3.08 Å, 2 Mg at 3.35–3.49 Å
Mg ×1; neighbours 8 Si at 2.78–3.05 Å, 6 Mg at 3.17–3.52 Å
Mg ×1; neighbours 8 Si at 2.88–2.96 Å, 5 Mg at 3.08–3.46 Å
Si ×1; neighbours 4 Si at 2.43–2.45 Å, 4 Mg at 2.94 Å
Si ×1; neighbours 4 Si at 2.42–2.58 Å, 4 Mg at 2.91–2.95 Å
Si ×1; neighbours 3 Si at 2.49–2.58 Å, 3 Mg at 2.78–3.08 Å
Si ×1; neighbours 4 Si at 2.39–2.49 Å, 3 Mg at 2.86–2.88 Å
Si ×1; neighbours 2 Si at 2.36 Å, 7 Mg at 2.63–2.88 Å
Si ×1; neighbours 2 Si at 2.38–2.43 Å, 7 Mg at 2.68–2.88 Å
Si ×1; neighbours 4 Si at 2.39–2.55 Å, 4 Mg at 3.05–3.11 Å
Si ×1; neighbours 4 Si at 2.42–2.45 Å, 5 Mg at 2.94–3.05 Å
Si ×1; neighbours 3 Si at 2.45–2.54 Å, 6 Mg at 2.86–2.94 Å
Si ×1; neighbours 2 Si at 2.55 Å, 2 Mg at 2.77–2.78 Å
Si ×1; neighbours 2 Si at 2.46–2.48 Å, 7 Mg at 2.78–2.82 Å
Si ×1; neighbours 4 Si at 2.43–2.54 Å, 5 Mg at 2.96–3.01 Å
Si ×1; neighbours 4 Si at 2.36–2.45 Å, 5 Mg at 2.90–3.11 Å
Si ×1; neighbours 2 Si at 2.43–2.48 Å, 4 Mg at 2.95–3.05 Å
Volume 191.5 Å³ per formula unit, formation energy 0.149 eV/atom

---

### Mg4Si3
Space group R-3 (No. 148), 42 atoms in the conventional cell
Cell: a = 10.788 Å, c = 7.810 Å
Mg ×18; neighbours 5 Si at 2.66–2.96 Å, 7 Mg at 3.10–3.35 Å
Mg ×3; neighbours 6 Si at 2.98 Å, 6 Mg at 3.35 Å
Mg ×3; neighbours 6 Si at 2.77 Å, 6 Mg at 3.28 Å
Si ×18; neighbours 1 Si at 2.54 Å, 7 Mg at 2.66–2.98 Å
Volume 131.2 Å³ per formula unit, formation energy -0.008 eV/atom

---

### Mg5Si6
Space group Pm (No. 6), 22 atoms in the conventional cell
Cell: a = 6.825 Å, b = 4.165 Å, c = 14.445 Å, β = 91.59 °
Mg ×1; neighbours 6 Si at 2.69–3.06 Å, 4 Mg at 3.02–3.48 Å
Mg ×1; neighbours 4 Si at 2.70–2.72 Å, 8 Mg at 3.08–3.21 Å
Mg ×1; neighbours 5 Si at 2.63–2.94 Å, 4 Mg at 3.08–3.38 Å
Mg ×1; neighbours 5 Si at 2.66–2.85 Å, 5 Mg at 3.09–3.48 Å
Mg ×1; neighbours 7 Si at 2.66–2.87 Å, 5 Mg at 3.02–3.46 Å
Mg ×1; neighbours 5 Si at 2.62–2.89 Å, 2 Mg at 3.25–3.34 Å
Mg ×1; neighbours 8 Si at 2.86–3.03 Å, 5 Mg at 3.20–3.35 Å
Mg ×1; neighbours 8 Si at 2.83–3.10 Å, 6 Mg at 3.21–3.44 Å
Mg ×1; neighbours 9 Si at 2.72–3.03 Å, 5 Mg at 3.02–3.48 Å
Mg ×1; neighbours 7 Si at 2.65–3.05 Å, 2 Mg at 3.34–3.46 Å
Si ×1; neighbours 2 Si at 2.45–2.47 Å, 7 Mg at 2.69–2.88 Å
Si ×1; neighbours 2 Si at 2.45–2.48 Å, 5 Mg at 2.66–2.91 Å
Si ×1; neighbours 2 Si at 2.39–2.41 Å, 7 Mg at 2.72–2.95 Å
Si ×1; neighbours 2 Si at 2.39 Å, 7 Mg at 2.70–2.95 Å
Si ×1; neighbours 2 Si at 2.47 Å, 3 Mg at 2.62–2.65 Å
Si ×1; neighbours 2 Si at 2.53 Å, 5 Mg at 2.66–2.89 Å
Si ×1; neighbours 2 Si at 2.38–2.42 Å, 7 Mg at 2.70–2.90 Å
Si ×1; neighbours 2 Si at 2.37–2.41 Å, 7 Mg at 2.71–3.05 Å
Si ×1; neighbours 2 Si at 2.37–2.48 Å, 4 Mg at 2.83–2.89 Å
Si ×1; neighbours 2 Si at 2.38–2.47 Å, 5 Mg at 2.79–3.06 Å
Si ×1; neighbours 4 Si at 2.41–2.53 Å, 5 Mg at 3.03–3.10 Å
Si ×1; neighbours 4 Si at 2.40–2.47 Å, 2 Mg at 3.03 Å
Volume 205.3 Å³ per formula unit, formation energy 0.095 eV/atom

---

### Mg5Si6
Space group Pm (No. 6), 22 atoms in the conventional cell
Cell: a = 7.584 Å, b = 4.171 Å, c = 12.897 Å, β = 98.84 °
Mg ×1; neighbours 4 Si at 2.73–2.81 Å, 6 Mg at 3.33–3.44 Å
Mg ×1; neighbours 6 Si at 2.72–3.07 Å, 6 Mg at 3.15–3.23 Å
Mg ×1; neighbours 6 Si at 2.69–3.02 Å, 4 Mg at 3.15–3.46 Å
Mg ×1; neighbours 7 Si at 2.72–2.98 Å, 3 Mg at 2.99–3.52 Å
Mg ×1; neighbours 6 Si at 2.75–3.03 Å, 6 Mg at 2.99–3.39 Å
Mg ×1; neighbours 7 Si at 2.62–2.87 Å, 6 Mg at 3.14–3.46 Å
Mg ×1; neighbours 8 Si at 2.74–3.09 Å, 5 Mg at 3.23–3.52 Å
Mg ×1; neighbours 9 Si at 2.93–3.12 Å, 6 Mg at 3.15–3.43 Å
Mg ×1; neighbours 6 Si at 2.76–2.85 Å, 6 Mg at 3.24–3.45 Å
Mg ×1; neighbours 7 Si at 2.62–3.01 Å, 4 Mg at 3.09–3.24 Å
Si ×1; neighbours 2 Si at 2.41–2.47 Å, 7 Mg at 2.76–2.87 Å
Si ×1; neighbours 2 Si at 2.44–2.47 Å, 4 Mg at 2.82–2.87 Å
Si ×1; neighbours 2 Si at 2.49 Å, 5 Mg at 2.72–2.93 Å
Si ×1; neighbours 4 Si at 2.36–2.49 Å, 3 Mg at 3.07–3.09 Å
Si ×1; neighbours 3 Si at 2.39–2.57 Å, 5 Mg at 2.82–3.08 Å
Si ×1; neighbours 2 Si at 2.39–2.42 Å, 7 Mg at 2.73–2.97 Å
Si ×1; neighbours 2 Si at 2.38–2.41 Å, 7 Mg at 2.72–2.93 Å
Si ×1; neighbours 3 Si at 2.36–2.39 Å, 4 Mg at 2.74–2.79 Å
Si ×1; neighbours 2 Si at 2.38–2.41 Å, 6 Mg at 2.73–3.01 Å
Si ×1; neighbours 3 Si at 2.38–2.44 Å, 6 Mg at 2.85–3.12 Å
Si ×1; neighbours 1 Si at 2.42 Å, 7 Mg at 2.93–3.03 Å
Si ×1; neighbours 2 Si at 2.57 Å, 5 Mg at 2.62–2.75 Å
Volume 201.6 Å³ per formula unit, formation energy 0.089 eV/atom

---

### Mg5Si6
Space group P2_1 (No. 4), 22 atoms in the conventional cell
Cell: a = 5.231 Å, b = 13.950 Å, c = 5.536 Å, β = 95.46 °
Mg ×2; neighbours 4 Si at 2.74–2.88 Å, 5 Mg at 3.12–3.40 Å
Mg ×2; neighbours 7 Si at 2.70–3.14 Å, 4 Mg at 3.16–3.30 Å
Mg ×2; neighbours 7 Si at 2.78–3.08 Å, 5 Mg at 2.99–3.40 Å
Mg ×2; neighbours 6 Si at 2.68–3.09 Å, 4 Mg at 3.02–3.33 Å
Mg ×2; neighbours 5 Si at 2.67–3.09 Å, 6 Mg at 2.99–3.33 Å
Si ×2; neighbours 2 Si at 2.43 Å, 5 Mg at 2.80–3.08 Å
Si ×2; neighbours 2 Si at 2.43 Å, 6 Mg at 2.71–3.09 Å
Si ×2; neighbours 3 Si at 2.43–2.46 Å, 2 Mg at 2.80–2.98 Å
Si ×2; neighbours 2 Si at 2.41–2.45 Å, 6 Mg at 2.69–2.88 Å
Si ×2; neighbours 3 Si at 2.41–2.51 Å, 5 Mg at 2.71–3.11 Å
Si ×2; neighbours 2 Si at 2.45–2.51 Å, 5 Mg at 2.67–3.14 Å
Volume 201.1 Å³ per formula unit, formation energy 0.101 eV/atom